Lowest-energy products of mixtures of solids, 0 K (computed, from a machine-learned potential)

Tl2Te + Zn → 2 Tl + ZnTe
Formation energies (kJ/mol): Tl2Te −73; Zn 0; Tl 0; ZnTe −117.
ΔE = 2×(0) + 1×(−117) − 1×(−73) − 1×(0) = −44 ± 15 kJ/mol

NiCl2 + 4 Co → CoCl2 + Co3Ni
Formation energies (kJ/mol): NiCl2 −312.4; Co 0.0; CoCl2 −314.0; Co3Ni −7.8.
ΔE = 1×(−314.0) + 1×(−7.8) − 1×(−312.4) − 4×(0.0) ≈ −9 ± 13 kJ/mol

Hg2I2 + AlI3: no products of lower energy found

CeSe2 + MoSe2: no products of lower energy found

Er2Se3 + Rh2Se3: no products of lower energy found

LaCl3 + 3 Cs → La + 3 CsCl
Formation energies (kJ/mol): LaCl3 −1076; Cs 0; La 0; CsCl −444.
ΔE = 1×(0) + 3×(−444) − 1×(−1076) − 3×(0) = −256 ± 13 kJ/mol

YF3 + Rh: no products of lower energy found

In2Se3 + 2 Nd → 2 In + Nd2Se3
Formation energies (kJ/mol): In2Se3 −318; Nd 0; In 0; Nd2Se3 −1064.
ΔE = 2×(0) + 1×(−1064) − 1×(−318) − 2×(0) = −746 ± 30 kJ/mol

FeCl2 + CaCl2: no products of lower energy found

Ce2Se3 + Li2Se: no products of lower energy found

---

AgCl + HgCl2: no products of lower energy found
SiF4 + RuF3: no products of lower energy found
CdS + La2S3: no products of lower energy found
3 WSe2 + 4 Tb -> 3 W + 2 Tb2Se3   -367 ± 11 kcal/mol

---

4 BBr3 + 3 Zr -> 4 B + 3 ZrBr4
Formation energies (kcal/mol): BBr3 -56; Zr 0; B 0; ZrBr4 -167.
ΔE = 4×(0) + 3×(-167) − 4×(-56) − 3×(0) = -277 ± 9 kcal/mol

EuBr2 + Ru: no products of lower energy found

CoBr2 + NiBr2: no products of lower energy found

Al2O3 + Cr: no products of lower energy found

TlCl3 + Sc -> Tl + ScCl3
Formation energies (kcal/mol): TlCl3 -75; Sc 0; Tl 0; ScCl3 -227.
ΔE = 1×(0) + 1×(-227) − 1×(-75) − 1×(0) = -152 ± 2 kcal/mol

AuCl3 + Ru -> Au + RuCl3
Formation energies (kcal/mol): AuCl3 -28.85; Ru 0.00; Au 0.00; RuCl3 -61.40.
ΔE = 1×(0.00) + 1×(-61.40) − 1×(-28.85) − 1×(0.00) ≈ -33 ± 2 kcal/mol

CdTe + Ca -> Cd + CaTe
Formation energies (kcal/mol): CdTe -24.5; Ca 0.0; Cd 0.0; CaTe -87.4.
ΔE = 1×(0.0) + 1×(-87.4) − 1×(-24.5) − 1×(0.0) ≈ -63 ± 3 kcal/mol

6 HF + 2 Y -> 3 H2 + 2 YF3
Formation energies (kcal/mol): HF -75.5; Y 0.0; H2 0.0; YF3 -414.5.
ΔE = 3×(0.0) + 2×(-414.5) − 6×(-75.5) − 2×(0.0) ≈ -376 ± 17 kcal/mol